Relaxed crystal structures (computed, from a machine-learned potential, ±1.2 kcal/mol per atom)

### Nd5Tl3
Space group I4/mcm (No. 140), 32 atoms in the conventional cell
Cell: a = 12.468 Å, c = 6.077 Å
Nd ×16 at 0.2204 0.0848 0.5000; neighbours 6 Tl at 3.25–3.51 Å, 9 Nd at 3.43–4.16 Å
Nd ×4 at 0.5000 0.0000 0.2500; neighbours 10 Nd at 3.04–3.95 Å, 4 Tl at 3.22 Å
Tl ×8 at 0.6612 0.1612 0.5000; neighbours 10 Nd at 3.22–3.51 Å
Tl ×4 at 0.5000 0.5000 0.7500; neighbours 2 Tl at 3.04 Å, 8 Nd at 3.31 Å
Volume 236.2 Å³ per formula unit, formation energy -94 kcal/mol
Same arrangement of atoms: W5Si3, Ho5In3, Ca5Pt3, Pr5Tl3

### Nd2Tl
Space group P6_3/mmc (No. 194), 6 atoms in the conventional cell
Cell: a = 5.470 Å, c = 6.789 Å
Nd ×2 at 0.0000 0.0000 0.0000; neighbours 8 Nd at 3.39–3.59 Å, 6 Tl at 3.59 Å
Nd ×2 at 0.3333 0.6667 0.7500; neighbours 5 Tl at 3.16–3.39 Å, 12 Nd at 3.59–4.64 Å
Tl ×2 at 0.3333 0.6667 0.2500; neighbours 11 Nd at 3.16–3.59 Å
Volume 88.0 Å³ per formula unit, formation energy -31 kcal/mol
Same arrangement of atoms: Tm2In, La2In, Er2In, Dy2Tl

### NdTmTl2
Space group Fm-3m (No. 225), 16 atoms in the conventional cell
Cell: a = 7.558 Å
Nd ×4 at 0.0000 0.0000 0.0000; neighbours 8 Tl at 3.27 Å, 6 Tm at 3.78 Å
Tm ×4 at 0.0000 0.0000 0.5000; neighbours 8 Tl at 3.27 Å, 6 Nd at 3.78 Å
Tl ×8 at 0.2500 0.7500 0.2500; neighbours 4 Tm at 3.27 Å, 4 Nd at 3.27 Å
Volume 107.9 Å³ per formula unit, formation energy -48 kcal/mol
Same arrangement of atoms: CaSmZn2, LiCaTl2, NaTbTl2, DyYAl2

### NdZnTl
Space group P6_3mc (No. 186), 6 atoms in the conventional cell
Cell: a = 4.690 Å, c = 7.507 Å
Nd ×2 at 0.0000 0.0000 0.5053; neighbours 6 Zn at 3.12–3.49 Å, 6 Tl at 3.18–3.42 Å, 8 Nd at 3.75–4.69 Å
Tl ×2 at 0.3333 0.6667 0.2831; neighbours 4 Zn at 2.76–3.22 Å, 6 Nd at 3.18–3.42 Å
Zn ×2 at 0.3333 0.6667 0.7116; neighbours 4 Tl at 2.76–3.22 Å, 6 Nd at 3.12–3.49 Å
Volume 71.5 Å³ per formula unit, formation energy -37 kcal/mol
Same arrangement of atoms: TbAgPb, DyPdSb, NdAgPb, YAuSn

### NdTmZn2
Space group Fm-3m (No. 225), 16 atoms in the conventional cell
Cell: a = 7.147 Å
Nd ×4 at 0.0000 0.0000 0.5000; neighbours 8 Zn at 3.09 Å, 6 Tm at 3.57 Å
Tm ×4 at 0.0000 0.5000 0.5000; neighbours 8 Zn at 3.09 Å, 6 Nd at 3.57 Å
Zn ×8 at 0.2500 0.7500 0.7500; neighbours 4 Nd at 3.09 Å, 4 Tm at 3.09 Å
Volume 91.3 Å³ per formula unit, formation energy -32 kcal/mol
Same arrangement of atoms: CeSmTl2, Be2PtCu, Mg2YbCe, MgZrZn2

### Nd2Y
Space group R-3m (No. 166), 9 atoms in the conventional cell
Cell: a = 3.607 Å, c = 26.407 Å
Nd ×6 at 0.3333 0.6667 0.8889; neighbours 3 Y at 3.60 Å, 9 Nd at 3.60 Å
Y ×3 at 0.3333 0.6667 0.6667; neighbours 6 Nd at 3.60 Å, 6 Y at 3.61 Å
Volume 99.2 Å³ per formula unit, formation energy 2 kcal/mol
Same arrangement of atoms: MgZr2

### NdY3
Space group P6_3/mmc (No. 194), 8 atoms in the conventional cell
Cell: a = 7.306 Å, c = 5.746 Å
Nd ×2 at 0.3333 0.6667 0.7500; neighbours 12 Y at 3.57–3.65 Å
Y ×6 at 0.1662 0.3324 0.2500; neighbours 8 Y at 3.56–3.66 Å, 4 Nd at 3.57–3.65 Å
Volume 132.8 Å³ per formula unit, formation energy 3 kcal/mol
Same arrangement of atoms: Cu3Ga, Au3Al, CaPm3, Ba3Nd

### Yb3Nd
Space group Fm-3m (No. 225), 16 atoms in the conventional cell
Cell: a = 8.304 Å
Yb ×8 at 0.2500 0.2500 0.7500; neighbours 10 Yb at 3.60–4.15 Å, 4 Nd at 3.60 Å
Yb ×4 at 0.0000 0.5000 0.5000; neighbours 8 Yb at 3.60 Å, 6 Nd at 4.15 Å
Nd ×4 at 0.0000 0.0000 0.5000; neighbours 14 Yb at 3.60–4.15 Å
Volume 143.1 Å³ per formula unit, formation energy 5 kcal/mol
Same arrangement of atoms: Tc3Te, Cu3Al, FeAg3, Na3Pd